Crystal structures (calculated, ±5 kJ/mol per atom)

### Li2BCPO7
Space group P-1 (No. 2), 24 atoms in the conventional cell
Cell: a = 4.487 Å, b = 5.229 Å, c = 10.496 Å, α = 87.05 °, β = 80.27 °, γ = 89.10 °
Li ×2 at 0.5209 0.8214 0.9065; neighbours 4 O at 1.88–2.05 Å
Li ×2 at 0.1871 0.8665 0.7475; neighbours 4 O at 1.94–2.06 Å
B ×2 at 0.2627 0.3757 0.6342; neighbours 4 O at 1.46–1.48 Å
P ×2 at 0.7600 0.6867 0.6109; neighbours 4 O at 1.49–1.56 Å
C ×2 at 0.2397 0.3271 0.8642; neighbours 3 O at 1.25–1.36 Å
O ×2 at 0.6903 0.8433 0.0575; neighbours 1 C at 1.25 Å, 2 Li at 1.88–2.00 Å
O ×2 at 0.1564 0.2354 0.7567; neighbours 1 C at 1.36 Å, 1 B at 1.46 Å, 1 Li at 1.94 Å
O ×2 at 0.2380 0.5638 0.8761; neighbours 1 C at 1.25 Å, 2 Li at 1.94–2.06 Å
O ×2 at 0.0928 0.6190 0.6249; neighbours 1 B at 1.48 Å, 1 P at 1.56 Å, 1 Li at 1.97 Å
O ×2 at 0.5826 0.4352 0.6287; neighbours 1 B at 1.46 Å, 1 P at 1.53 Å
O ×2 at 0.2303 0.2083 0.5306; neighbours 1 B at 1.46 Å, 1 P at 1.55 Å
O ×2 at 0.6464 0.8742 0.7099; neighbours 1 P at 1.49 Å, 2 Li at 2.03–2.05 Å
Volume 121.2 Å³ per formula unit, formation energy -2691 kJ/mol

---

### LiB12CP
Space group Ima2 (No. 46), 60 atoms in the conventional cell
Cell: a = 5.748 Å, b = 8.105 Å, c = 10.135 Å
Li ×4 at 0.2500 0.5658 0.0081; neighbours 6 B at 2.42–2.50 Å, 1 P at 2.70 Å, 2 Li at 3.07 Å
B ×4 at 0.2500 0.2837 0.9175; neighbours 6 B at 1.68–1.77 Å, 1 Li at 2.46 Å
B ×4 at 0.7500 0.7270 0.0828; neighbours 6 B at 1.68–1.82 Å, 1 Li at 2.49 Å
B ×4 at 0.7500 0.9297 0.1598; neighbours 1 C at 1.66 Å, 5 B at 1.79–1.82 Å
B ×4 at 0.2500 0.0905 0.8381; neighbours 5 B at 1.71–1.78 Å, 1 P at 1.90 Å
B ×8 at 0.9083 0.9170 0.3116; neighbours 6 B at 1.71–1.82 Å, 1 Li at 2.50 Å
B ×8 at 0.0875 0.0908 0.6888; neighbours 6 B at 1.78–1.87 Å, 1 Li at 2.42 Å
B ×8 at 0.0070 0.8026 0.1679; neighbours 1 C at 1.66 Å, 5 B at 1.80–1.82 Å
B ×8 at 0.0075 0.2128 0.8296; neighbours 5 B at 1.71–1.80 Å, 1 P at 1.90 Å
P ×4 at 0.2500 0.8802 0.9211; neighbours 1 C at 1.85 Å, 3 B at 1.90 Å, 1 Li at 2.70 Å
C ×4 at 0.7500 0.1225 0.1039; neighbours 3 B at 1.66 Å, 1 P at 1.85 Å
Volume 118.0 Å³ per formula unit, formation energy -433 kJ/mol

---

### LuB2C2
Space group P4/mbm (No. 127), 10 atoms in the conventional cell
Cell: a = 5.298 Å, c = 3.410 Å
Lu ×2 at 0.0000 0.0000 0.0000; neighbours 8 C at 2.62 Å, 8 B at 2.67 Å, 6 Lu at 3.41–3.75 Å
B ×4 at 0.6361 0.1361 0.5000; neighbours 3 C at 1.51–1.59 Å, 4 Lu at 2.67 Å
C ×4 at 0.3374 0.1626 0.5000; neighbours 3 B at 1.51–1.59 Å, 4 Lu at 2.62 Å
Volume 47.9 Å³ per formula unit, formation energy -236 kJ/mol
Same arrangement of atoms: YB2C2, HoB2C2, TmB2C2, DyB2C2

---

### LuB2C
Space group Pbam (No. 55), 16 atoms in the conventional cell
Cell: a = 6.648 Å, b = 6.765 Å, c = 3.568 Å
Lu ×4 at 0.8116 0.1927 0.5000; neighbours 4 C at 2.50–2.53 Å, 10 B at 2.57–2.71 Å, 7 Lu at 3.41–3.62 Å
B ×4 at 0.5965 0.4073 0.0000; neighbours 1 C at 1.59 Å, 2 B at 1.71–1.79 Å, 6 Lu at 2.69–2.71 Å
B ×4 at 0.8468 0.4671 0.0000; neighbours 2 C at 1.61 Å, 1 B at 1.71 Å, 4 Lu at 2.57 Å
C ×4 at 0.5411 0.1782 0.0000; neighbours 3 B at 1.59–1.62 Å, 4 Lu at 2.50–2.53 Å
Volume 40.1 Å³ per formula unit, formation energy -243 kJ/mol